Crystal structures (computed, ±1.2 kcal/mol per atom)

### BiRu3H3C9O9
Space group P-1 (No. 2), 50 atoms in the conventional cell
Cell: a = 8.126 Å, b = 9.142 Å, c = 12.250 Å, α = 87.64 °, β = 71.65 °, γ = 69.18 °
Bi ×2 at 0.4989 0.7853 0.4048; neighbours 3 Ru at 2.76 Å
H ×2 at 0.5160 0.8605 0.1348; neighbours 2 Ru at 1.79 Å
H ×2 at 0.3464 0.6817 0.2105; neighbours 2 Ru at 1.77 Å
H ×2 at 0.6870 0.5799 0.1483; neighbours 2 Ru at 1.79 Å
Ru ×2 at 0.3056 0.8795 0.2491; neighbours 2 H at 1.77–1.79 Å, 3 C at 1.90–1.94 Å, 1 Bi at 2.76 Å, 2 Ru at 2.95 Å
Ru ×2 at 0.7165 0.7581 0.1764; neighbours 2 H at 1.79 Å, 3 C at 1.90–1.94 Å, 1 Bi at 2.77 Å, 2 Ru at 2.95 Å
Ru ×2 at 0.5130 0.5458 0.2670; neighbours 2 H at 1.78 Å, 3 C at 1.91–1.94 Å, 1 Bi at 2.77 Å, 2 Ru at 2.95 Å
C ×2 at 0.2146 0.9069 0.1184; neighbours 1 O at 1.14 Å, 1 Ru at 1.94 Å
C ×2 at 0.0811 0.8881 0.3645; neighbours 1 O at 1.14 Å, 1 Ru at 1.90 Å
C ×2 at 0.2701 0.0928 0.2853; neighbours 1 O at 1.14 Å, 1 Ru at 1.92 Å
C ×2 at 0.7352 0.9538 0.2049; neighbours 1 O at 1.14 Å, 1 Ru at 1.90 Å
C ×2 at 0.8345 0.7287 0.0101; neighbours 1 O at 1.14 Å, 1 Ru at 1.94 Å
C ×2 at 0.9285 0.6383 0.2196; neighbours 1 O at 1.14 Å, 1 Ru at 1.91 Å
C ×2 at 0.7055 0.3948 0.3139; neighbours 1 O at 1.14 Å, 1 Ru at 1.91 Å
C ×2 at 0.5059 0.4157 0.1485; neighbours 1 O at 1.14 Å, 1 Ru at 1.94 Å
C ×2 at 0.3169 0.5149 0.3897; neighbours 1 O at 1.14 Å, 1 Ru at 1.91 Å
O ×2 at 0.1550 0.9236 0.0441; neighbours 1 C at 1.14 Å
O ×2 at 0.9457 0.8889 0.4311; neighbours 1 C at 1.14 Å
O ×2 at 0.2525 0.2191 0.3054; neighbours 1 C at 1.14 Å
O ×2 at 0.7435 0.0723 0.2224; neighbours 1 C at 1.14 Å
O ×2 at 0.9109 0.7124 0.9133; neighbours 1 C at 1.14 Å
O ×2 at 0.0556 0.5641 0.2445; neighbours 1 C at 1.14 Å
O ×2 at 0.8231 0.3045 0.3397; neighbours 1 C at 1.14 Å
O ×2 at 0.4932 0.3398 0.0824; neighbours 1 C at 1.14 Å
O ×2 at 0.1977 0.4980 0.4618; neighbours 1 C at 1.14 Å
Volume 402.4 Å³ per formula unit, formation energy -360 kcal/mol

### BiH25C8S6O12
Space group P-1 (No. 2), 104 atoms in the conventional cell
Cell: a = 9.476 Å, b = 9.865 Å, c = 12.612 Å, α = 110.19 °, β = 93.77 °, γ = 103.17 °
Bi ×2 at 0.8810 0.8838 0.5962; neighbours 8 O at 2.27–2.85 Å
H ×2 at 0.8590 0.6797 0.8379; neighbours 1 C at 1.09 Å
H ×2 at 0.8708 0.4968 0.7490; neighbours 1 C at 1.09 Å
H ×2 at 0.0104 0.6134 0.8713; neighbours 1 C at 1.09 Å
H ×2 at 0.1807 0.5899 0.5889; neighbours 1 C at 1.09 Å
H ×2 at 0.2024 0.5538 0.7190; neighbours 1 C at 1.09 Å
H ×2 at 0.0432 0.4485 0.6113; neighbours 1 C at 1.09 Å
H ×2 at 0.2712 0.1243 0.7914; neighbours 1 C at 1.08 Å
H ×2 at 0.1685 0.2085 0.7198; neighbours 1 C at 1.09 Å
H ×2 at 0.2882 0.3204 0.8534; neighbours 1 C at 1.09 Å
H ×2 at 0.8887 0.3070 0.9127; neighbours 1 C at 1.09 Å
H ×2 at 0.0651 0.4237 0.9149; neighbours 1 C at 1.09 Å
H ×2 at 0.9565 0.2956 0.7805; neighbours 1 C at 1.09 Å
H ×2 at 0.4037 0.8694 0.6768; neighbours 1 C at 1.09 Å
H ×2 at 0.4298 0.7712 0.7699; neighbours 1 C at 1.09 Å
H ×2 at 0.4079 0.9580 0.8267; neighbours 1 C at 1.09 Å
H ×2 at 0.8074 0.9691 0.9330; neighbours 1 C at 1.09 Å
H ×2 at 0.6491 0.0273 0.9791; neighbours 1 C at 1.09 Å
H ×2 at 0.6365 0.8306 0.9115; neighbours 1 C at 1.09 Å
H ×2 at 0.5773 0.8952 0.3638; neighbours 1 C at 1.09 Å
H ×2 at 0.5328 0.7103 0.2547; neighbours 1 C at 1.09 Å
H ×2 at 0.3924 0.7799 0.3276; neighbours 1 C at 1.09 Å
H ×2 at 0.4944 0.4543 0.4095; neighbours 1 C at 1.09 Å
H ×2 at 0.3352 0.5027 0.3684; neighbours 1 C at 1.09 Å
H ×2 at 0.4768 0.4852 0.2788; neighbours 1 C at 1.09 Å
H ×2 at 0.6016 0.5041 0.9334; neighbours 1 O at 0.99 Å
C ×2 at 0.9320 0.6106 0.8031; neighbours 3 H at 1.09 Å, 1 S at 1.78 Å
C ×2 at 0.1249 0.5557 0.6520; neighbours 3 H at 1.09 Å, 1 S at 1.78 Å
C ×2 at 0.2146 0.2111 0.8021; neighbours 3 H at 1.08 Å, 1 S at 1.77 Å
C ×2 at 0.9853 0.3155 0.8707; neighbours 3 H at 1.09 Å, 1 S at 1.78 Å
C ×2 at 0.4503 0.8798 0.7613; neighbours 3 H at 1.09 Å, 1 S at 1.78 Å
C ×2 at 0.6885 0.9433 0.9159; neighbours 3 H at 1.09 Å, 1 S at 1.78 Å
C ×2 at 0.5077 0.7810 0.3344; neighbours 3 H at 1.09 Å, 1 S at 1.78 Å
C ×2 at 0.4522 0.5178 0.3658; neighbours 3 H at 1.09 Å, 1 S at 1.78 Å
S ×2 at 0.0342 0.6946 0.7180; neighbours 1 O at 1.55 Å, 2 C at 1.78 Å
S ×2 at 0.0708 0.1763 0.8800; neighbours 1 O at 1.53 Å, 2 C at 1.77 Å
S ×2 at 0.6436 0.9572 0.7812; neighbours 1 O at 1.54 Å, 2 C at 1.78 Å
S ×2 at 0.5427 0.7110 0.4430; neighbours 1 O at 1.55 Å, 2 C at 1.78 Å
S ×2 at 0.8308 0.1531 0.5251; neighbours 4 O at 1.45–1.51 Å
S ×2 at 0.6162 0.3515 0.0165; neighbours 4 O at 1.44–1.59 Å
O ×2 at 0.9137 0.6746 0.6207; neighbours 1 S at 1.55 Å, 1 Bi at 2.27 Å
O ×2 at 0.9653 0.0263 0.8043; neighbours 1 S at 1.53 Å, 1 Bi at 2.48 Å
O ×2 at 0.7068 0.7116 0.4481; neighbours 1 S at 1.55 Å, 1 Bi at 2.29 Å
O ×2 at 0.7325 0.0372 0.5581; neighbours 1 S at 1.50 Å, 1 Bi at 2.43 Å
O ×2 at 0.8234 0.0995 0.4002; neighbours 1 S at 1.47 Å, 1 Bi at 2.76 Å
O ×2 at 0.9849 0.1660 0.5747; neighbours 1 S at 1.51 Å, 2 Bi at 2.53–2.85 Å
O ×2 at 0.7942 0.2947 0.5715; neighbours 1 S at 1.45 Å
O ×2 at 0.7457 0.3315 0.0691; neighbours 1 S at 1.44 Å
O ×2 at 0.6808 0.4636 0.9559; neighbours 1 H at 0.99 Å, 1 S at 1.59 Å
O ×2 at 0.5338 0.4306 0.1004; neighbours 1 S at 1.47 Å
O ×2 at 0.5230 0.2168 0.9294; neighbours 1 S at 1.44 Å
O ×2 at 0.6930 0.8297 0.6944; neighbours 1 S at 1.54 Å, 1 Bi at 2.30 Å
Volume 531.9 Å³ per formula unit, formation energy -699 kcal/mol

### BiSi10C25Te2H73
Space group P2_1/c (No. 14), 444 atoms in the conventional cell
Cell: a = 9.246 Å, b = 30.127 Å, c = 19.443 Å, β = 117.50 °
Volume 1201.0 Å³ per formula unit, formation energy -500 kcal/mol

### HoCBi2
Space group P1 (No. 1), 32 atoms in the conventional cell
Cell: a = 7.991 Å, b = 10.098 Å, c = 10.374 Å, α = 82.23 °, β = 75.66 °, γ = 89.80 °
Ho ×1 at 0.7741 0.3669 0.2920; neighbours 3 C at 2.36–2.52 Å, 8 Bi at 3.26–4.16 Å, 4 Ho at 3.95–4.58 Å
Ho ×1 at 0.9722 0.7365 0.6970; neighbours 2 C at 2.29 Å, 8 Bi at 3.19–4.04 Å, 2 Ho at 3.32–3.82 Å
Ho ×1 at 0.5822 0.7998 0.6510; neighbours 2 C at 2.31–2.48 Å, 9 Bi at 3.16–4.16 Å, 1 Ho at 3.32 Å
Ho ×1 at 0.3648 0.2333 0.7429; neighbours 2 C at 2.29–2.36 Å, 9 Bi at 3.18–4.00 Å, 3 Ho at 4.28–4.77 Å
Ho ×1 at 0.3025 0.1982 0.3092; neighbours 2 C at 2.37–2.51 Å, 8 Bi at 3.06–3.59 Å, 4 Ho at 4.09–4.71 Å
Ho ×1 at 0.7973 0.7709 0.0683; neighbours 3 C at 2.32–2.64 Å, 8 Bi at 3.16–4.20 Å, 5 Ho at 3.82–4.43 Å
Ho ×1 at 0.2627 0.8197 0.1792; neighbours 1 C at 2.25 Å, 9 Bi at 3.21–3.57 Å, 3 Ho at 4.19–4.26 Å
Ho ×1 at 0.8311 0.2106 0.9554; neighbours 2 C at 2.36–2.55 Å, 8 Bi at 3.03–4.16 Å, 4 Ho at 3.95–4.77 Å
Bi ×1 at 0.0216 0.1401 0.6413; neighbours 2 C at 2.33–2.50 Å, 4 Bi at 3.08–3.53 Å, 4 Ho at 3.35–4.04 Å
Bi ×1 at 0.9995 0.9508 0.4361; neighbours 4 Bi at 3.08–3.54 Å, 4 Ho at 3.19–3.72 Å
Bi ×1 at 0.5068 0.6573 0.9514; neighbours 1 C at 2.44 Å, 4 Bi at 3.15–3.50 Å, 4 Ho at 3.16–4.00 Å
Bi ×1 at 0.1664 0.4835 0.1552; neighbours 5 Bi at 3.02–3.43 Å, 3 Ho at 3.26–3.54 Å
Bi ×1 at 0.4669 0.3429 0.9985; neighbours 1 C at 2.31 Å, 2 Bi at 3.02–3.15 Å, 3 Ho at 3.15–3.30 Å
Bi ×1 at 0.9505 0.5034 0.9443; neighbours 4 Ho at 3.09–3.61 Å, 2 Bi at 3.09–3.11 Å
Bi ×1 at 0.4965 0.7023 0.3764; neighbours 1 C at 2.26 Å, 4 Ho at 3.21–4.12 Å, 4 Bi at 3.23–3.70 Å
Bi ×1 at 0.5935 0.1038 0.4968; neighbours 1 C at 2.53 Å, 4 Ho at 3.18–3.44 Å, 2 Bi at 3.18–3.54 Å
Bi ×1 at 0.1813 0.9119 0.8566; neighbours 2 C at 2.25–2.30 Å, 6 Ho at 3.29–4.16 Å, 3 Bi at 3.39–3.45 Å
Bi ×1 at 0.0845 0.1009 0.1147; neighbours 2 C at 2.36–2.59 Å, 6 Ho at 3.03–4.20 Å, 2 Bi at 3.38–3.43 Å
Bi ×1 at 0.5912 0.0067 0.2176; neighbours 1 C at 2.49 Å, 5 Ho at 3.06–4.16 Å, 3 Bi at 3.18–3.34 Å
Bi ×1 at 0.9271 0.6377 0.3832; neighbours 3 C at 2.28–2.52 Å, 5 Bi at 3.23–3.52 Å, 5 Ho at 3.34–3.92 Å
Bi ×1 at 0.5704 0.9960 0.9018; neighbours 1 C at 2.29 Å, 5 Ho at 3.21–3.55 Å, 3 Bi at 3.34–3.41 Å
Bi ×1 at 0.7569 0.4108 0.6557; neighbours 2 C at 2.28–2.35 Å, 2 Bi at 3.38–3.45 Å, 5 Ho at 3.47–4.16 Å
Bi ×1 at 0.2979 0.5465 0.7244; neighbours 4 Bi at 3.11–3.70 Å, 3 Ho at 3.19–3.31 Å
Bi ×1 at 0.2407 0.4409 0.4695; neighbours 2 C at 2.37 Å, 2 Ho at 3.11–3.63 Å, 5 Bi at 3.12–3.53 Å
C ×1 at 0.9566 0.3917 0.4513; neighbours 3 Bi at 2.35–2.52 Å, 1 Ho at 2.50 Å
C ×1 at 0.7829 0.6375 0.6025; neighbours 2 Bi at 2.28 Å, 2 Ho at 2.29 Å
C ×1 at 0.3042 0.2155 0.5348; neighbours 3 Bi at 2.33–2.53 Å, 2 Ho at 2.36–2.37 Å
C ×1 at 0.1053 0.1316 0.8589; neighbours 2 Ho at 2.29–2.36 Å, 3 Bi at 2.30–2.59 Å
C ×1 at 0.7273 0.5987 0.2648; neighbours 2 Bi at 2.26–2.31 Å, 2 Ho at 2.36–2.44 Å
C ×1 at 0.0498 0.8780 0.0776; neighbours 2 Ho at 2.25–2.32 Å, 2 Bi at 2.25–2.36 Å
C ×1 at 0.6012 0.2543 0.1627; neighbours 2 Bi at 2.31–2.49 Å, 3 Ho at 2.51–2.55 Å
C ×1 at 0.7341 0.8212 0.8288; neighbours 3 Ho at 2.29–2.64 Å, 2 Bi at 2.29–2.44 Å
Volume 100.4 Å³ per formula unit, formation energy 20 kcal/mol